## Relaxed crystal structure (calculated, machine-learned potential, ±0.03 eV per atom)

BC6NBrF5
Space group C2/c (No. 15), 168 atoms in the conventional cell
Cell: a = 16.505 Å, b = 15.559 Å, c = 11.546 Å, β = 128.28 °
B ×8 at 0.5812 0.0957 0.8799; neighbours 2 N at 1.43 Å, 1 Br at 1.92 Å
B ×4 at 0.5000 0.9574 0.7500; neighbours 2 N at 1.43 Å, 1 Br at 1.91 Å
C ×8 at 0.8333 0.1365 0.7353; neighbours 1 F at 1.32 Å, 2 C at 1.39 Å
C ×8 at 0.2541 0.9256 0.5046; neighbours 1 F at 1.33 Å, 2 C at 1.38 Å
C ×8 at 0.5397 0.2785 0.6919; neighbours 1 F at 1.33 Å, 2 C at 1.39 Å
C ×8 at 0.6741 0.0606 0.6204; neighbours 1 F at 1.33 Å, 2 C at 1.38 Å
C ×8 at 0.5395 0.3676 0.6907; neighbours 1 F at 1.33 Å, 2 C at 1.39 Å
C ×4 at 0.5000 0.4117 0.7500; neighbours 1 F at 1.33 Å, 2 C at 1.39 Å
C ×8 at 0.3319 0.9572 0.5024; neighbours 2 C at 1.39 Å, 1 N at 1.42 Å
C ×4 at 0.5000 0.2327 0.7500; neighbours 2 C at 1.39 Å, 1 N at 1.42 Å
C ×8 at 0.8275 0.1215 0.6120; neighbours 1 F at 1.32 Å, 2 C at 1.38 Å
C ×8 at 0.7561 0.1062 0.7393; neighbours 1 F at 1.33 Å, 2 C at 1.38 Å
Br ×4 at 0.5000 0.8347 0.7500; neighbours 1 B at 1.91 Å
Br ×8 at 0.3155 0.8429 0.9434; neighbours 1 B at 1.92 Å
N ×4 at 0.5000 0.1413 0.7500; neighbours 1 C at 1.42 Å, 2 B at 1.43 Å
N ×8 at 0.5835 0.0038 0.8759; neighbours 1 C at 1.42 Å, 2 B at 1.43 Å
F ×8 at 0.5786 0.2366 0.6360; neighbours 1 C at 1.33 Å
F ×8 at 0.2581 0.9387 0.6217; neighbours 1 C at 1.33 Å
F ×8 at 0.5989 0.0342 0.6235; neighbours 1 C at 1.33 Å
F ×4 at 0.5000 0.4971 0.7500; neighbours 1 C at 1.33 Å
F ×8 at 0.4119 0.6800 0.8489; neighbours 1 C at 1.32 Å
F ×8 at 0.5771 0.4108 0.6344; neighbours 1 C at 1.33 Å
F ×8 at 0.7611 0.1216 0.8568; neighbours 1 C at 1.33 Å
F ×8 at 0.3996 0.6515 0.6053; neighbours 1 C at 1.32 Å
Volume 194.0 Å³ per formula unit, formation energy -10.96 eV per formula unit

---

## Relaxed crystal structures (±0.03 eV/atom)

BC24N6BrF12
Space group P2_1/c (No. 14), 176 atoms in the conventional cell
Cell: a = 11.078 Å, b = 10.822 Å, c = 18.879 Å, β = 94.88 °
B ×4 at 0.5094 0.7258 0.2366; neighbours 3 N at 1.47 Å, 1 Br at 2.04 Å
C ×4 at 0.1457 0.0648 0.5492; neighbours 1 F at 1.32 Å, 2 C at 1.38 Å
C ×4 at 0.2694 0.5702 0.1246; neighbours 3 C at 1.39–1.45 Å
C ×4 at 0.2248 0.0275 0.2693; neighbours 3 C at 1.38–1.45 Å
C ×4 at 0.1963 0.6622 0.4793; neighbours 1 F at 1.32 Å, 2 C at 1.38–1.40 Å
C ×4 at 0.4126 0.6773 0.4153; neighbours 3 C at 1.39–1.45 Å
C ×4 at 0.3626 0.0648 0.5422; neighbours 1 F at 1.33 Å, 2 C at 1.38 Å
C ×4 at 0.6626 0.5783 0.1981; neighbours 2 N at 1.34–1.36 Å, 1 C at 1.45 Å
C ×4 at 0.3102 0.6484 0.1840; neighbours 2 N at 1.33–1.37 Å, 1 C at 1.45 Å
C ×4 at 0.3078 0.8516 0.0192; neighbours 1 F at 1.33 Å, 2 C at 1.38–1.40 Å
C ×4 at 0.5063 0.6890 0.3666; neighbours 2 N at 1.34–1.37 Å, 1 C at 1.45 Å
C ×4 at 0.1556 0.5253 0.1014; neighbours 1 F at 1.32 Å, 2 C at 1.38 Å
C ×4 at 0.1360 0.9555 0.2958; neighbours 1 F at 1.33 Å, 2 C at 1.38 Å
C ×4 at 0.2488 0.1092 0.5194; neighbours 1 F at 1.32 Å, 2 C at 1.38–1.40 Å
C ×4 at 0.2161 0.0617 0.1963; neighbours 3 C at 1.38–1.45 Å
C ×4 at 0.1194 0.0217 0.1510; neighbours 1 F at 1.32 Å, 2 C at 1.38 Å
C ×4 at 0.3241 0.7018 0.3009; neighbours 2 N at 1.34–1.36 Å, 1 C at 1.45 Å
C ×4 at 0.3743 0.5258 0.0944; neighbours 3 C at 1.39–1.45 Å
C ×4 at 0.0385 0.9174 0.2502; neighbours 1 F at 1.33 Å, 2 C at 1.39 Å
C ×4 at 0.1917 0.6773 0.4065; neighbours 1 F at 1.32 Å, 2 C at 1.38 Å
C ×4 at 0.4159 0.6537 0.4877; neighbours 1 F at 1.32 Å, 2 C at 1.38 Å
C ×4 at 0.2993 0.6872 0.3744; neighbours 3 C at 1.39–1.45 Å
C ×4 at 0.0307 0.9498 0.1782; neighbours 1 F at 1.32 Å, 2 C at 1.39 Å
C ×4 at 0.4787 0.5803 0.1344; neighbours 2 N at 1.34–1.37 Å, 1 C at 1.45 Å
C ×4 at 0.3232 0.1338 0.1848; neighbours 2 N at 1.33–1.36 Å, 1 C at 1.45 Å
Br ×4 at 0.5505 0.9036 0.2113; neighbours 1 B at 2.04 Å
N ×4 at 0.4324 0.6607 0.1808; neighbours 2 C at 1.37 Å, 1 B at 1.48 Å
N ×4 at 0.6238 0.6580 0.3745; neighbours 2 C at 1.33 Å
N ×4 at 0.5953 0.5459 0.1390; neighbours 2 C at 1.34 Å
N ×4 at 0.4466 0.7155 0.3021; neighbours 2 C at 1.36 Å, 1 B at 1.48 Å
N ×4 at 0.6200 0.6514 0.2490; neighbours 2 C at 1.36 Å, 1 B at 1.47 Å
N ×4 at 0.2537 0.6772 0.2415; neighbours 2 C at 1.33 Å
F ×4 at 0.1421 0.9256 0.3641; neighbours 1 C at 1.33 Å
F ×4 at 0.0650 0.4135 0.3634; neighbours 1 C at 1.32 Å
F ×4 at 0.7642 0.6950 0.0304; neighbours 1 C at 1.32 Å
F ×4 at 0.5413 0.8874 0.4849; neighbours 1 C at 1.33 Å
F ×4 at 0.5194 0.8615 0.0273; neighbours 1 C at 1.32 Å
F ×4 at 0.1087 0.0540 0.0832; neighbours 1 C at 1.32 Å
F ×4 at 0.0504 0.3517 0.2258; neighbours 1 C at 1.33 Å
F ×4 at 0.0388 0.1117 0.5270; neighbours 1 C at 1.32 Å
F ×4 at 0.3081 0.8682 0.0889; neighbours 1 C at 1.33 Å
F ×4 at 0.0958 0.8377 0.0124; neighbours 1 C at 1.32 Å
F ×4 at 0.0855 0.6857 0.3689; neighbours 1 C at 1.32 Å
F ×4 at 0.0571 0.5671 0.1287; neighbours 1 C at 1.32 Å
Volume 563.8 Å³ per formula unit, formation energy -0.418 eV/atom

La3BC2Br2
Space group Pnma (No. 62), 32 atoms in the conventional cell
Cell: a = 15.208 Å, b = 3.971 Å, c = 11.505 Å
La ×4 at 0.6683 0.7500 0.8005; neighbours 3 C at 2.50–2.63 Å, 2 B at 3.06 Å, 3 Br at 3.09–3.29 Å
La ×4 at 0.6589 0.7500 0.4474; neighbours 3 C at 2.51–2.65 Å, 2 B at 3.13 Å, 3 Br at 3.18–3.33 Å
La ×4 at 0.1367 0.2500 0.3774; neighbours 2 B at 2.68 Å, 4 C at 2.80–2.84 Å, 4 Br at 3.17–3.41 Å
B ×4 at 0.7555 0.7500 0.1251; neighbours 2 C at 1.48 Å, 6 La at 2.68–3.13 Å
C ×4 at 0.2252 0.7500 0.2523; neighbours 1 B at 1.48 Å, 5 La at 2.51–2.80 Å
C ×4 at 0.2328 0.7500 0.4999; neighbours 1 B at 1.48 Å, 5 La at 2.50–2.84 Å
Br ×4 at 0.5259 0.2500 0.8851; neighbours 5 La at 3.09–3.21 Å
Br ×4 at 0.4919 0.7500 0.6348; neighbours 5 La at 3.18–3.41 Å
Volume 173.7 Å³ per formula unit, formation energy -1.155 eV/atom